## Crystal structures (calculated, ±0.05 eV/atom)

Ba6MgP6O21
Space group P1 (No. 1), 34 atoms in the conventional cell
Cell: a = 7.103 Å, b = 9.294 Å, c = 9.371 Å, α = 64.89 °, β = 88.80 °, γ = 89.80 °
Ba ×1 at 0.5047 0.9630 0.6599; neighbours 9 O at 2.82–3.42 Å
Ba ×1 at 0.4916 0.7008 0.3466; neighbours 9 O at 2.61–3.31 Å
Ba ×1 at 0.5012 0.3837 0.9765; neighbours 8 O at 2.67–3.06 Å
Ba ×1 at 0.9961 0.6820 0.0210; neighbours 10 O at 2.66–3.61 Å
Ba ×1 at 0.9979 0.0057 0.3048; neighbours 8 O at 2.71–3.01 Å
Ba ×1 at 0.0070 0.2524 0.7268; neighbours 10 O at 2.77–3.60 Å
Mg ×1 at 0.5027 0.3481 0.6176; neighbours 4 O at 2.12–2.18 Å
P ×1 at 0.2309 0.6570 0.6720; neighbours 4 O at 1.51–1.61 Å
P ×1 at 0.7983 0.6332 0.6694; neighbours 4 O at 1.51–1.62 Å
P ×1 at 0.2001 0.3480 0.3537; neighbours 4 O at 1.51–1.64 Å
P ×1 at 0.7728 0.3385 0.3322; neighbours 4 O at 1.51–1.62 Å
P ×1 at 0.2764 0.9847 0.0164; neighbours 4 O at 1.51–1.61 Å
P ×1 at 0.7210 0.9836 0.0118; neighbours 4 O at 1.51–1.61 Å
O ×1 at 0.2640 0.6831 0.8179; neighbours 1 P at 1.51 Å, 3 Ba at 2.66–3.06 Å
O ×1 at 0.2525 0.8072 0.5201; neighbours 1 P at 1.52 Å, 3 Ba at 2.78–2.96 Å
O ×1 at 0.3513 0.5227 0.6718; neighbours 1 P at 1.51 Å, 1 Mg at 2.17 Å, 3 Ba at 2.82–3.38 Å
O ×1 at 0.7394 0.6569 0.8140; neighbours 1 P at 1.51 Å, 3 Ba at 2.77–3.09 Å
O ×1 at 0.7648 0.7802 0.5183; neighbours 1 P at 1.52 Å, 3 Ba at 2.73–3.14 Å
O ×1 at 0.7211 0.4813 0.6698; neighbours 1 P at 1.52 Å, 1 Mg at 2.18 Å, 3 Ba at 2.83–3.31 Å
O ×1 at 0.2435 0.4369 0.1789; neighbours 1 P at 1.51 Å, 2 Ba at 2.77–2.80 Å
O ×1 at 0.2799 0.4247 0.4538; neighbours 1 P at 1.52 Å, 1 Mg at 2.13 Å, 2 Ba at 2.76–3.03 Å
O ×1 at 0.2266 0.1699 0.4203; neighbours 1 P at 1.51 Å, 3 Ba at 2.76–3.60 Å
O ×1 at 0.7777 0.4087 0.1539; neighbours 1 P at 1.51 Å, 2 Ba at 2.67–2.77 Å
O ×1 at 0.6454 0.4287 0.3962; neighbours 1 P at 1.51 Å, 1 Mg at 2.12 Å, 1 Ba at 2.61 Å
O ×1 at 0.7459 0.1596 0.4102; neighbours 1 P at 1.52 Å, 2 Ba at 2.71–2.82 Å
O ×1 at 0.2355 0.1413 0.0250; neighbours 1 P at 1.52 Å, 3 Ba at 2.82–3.04 Å
O ×1 at 0.2098 0.9742 0.8693; neighbours 1 P at 1.51 Å, 3 Ba at 2.77–2.89 Å
O ×1 at 0.2027 0.8447 0.1645; neighbours 1 P at 1.53 Å, 3 Ba at 2.67–2.84 Å
O ×1 at 0.7646 0.1420 0.0137; neighbours 1 P at 1.51 Å, 3 Ba at 2.83–3.01 Å
O ×1 at 0.7887 0.9670 0.8655; neighbours 1 P at 1.51 Å, 3 Ba at 2.83–2.85 Å
O ×1 at 0.7897 0.8460 0.1609; neighbours 1 P at 1.53 Å, 3 Ba at 2.68–2.83 Å
O ×1 at 0.9773 0.3761 0.3823; neighbours 2 P at 1.62–1.64 Å, 2 Ba at 2.94–3.37 Å
O ×1 at 0.0206 0.5890 0.6843; neighbours 2 P at 1.61–1.62 Å, 2 Ba at 2.98–3.61 Å
O ×1 at 0.4981 0.9482 0.0310; neighbours 2 P at 1.61 Å, 2 Ba at 2.87–3.42 Å
Volume 560.0 Å³ per formula unit, formation energy −2.950 eV/atom

TlCuHCO4
Space group P6_3/m (No. 176), 48 atoms in the conventional cell
Cell: a = 10.786 Å, c = 6.099 Å
Tl ×6 at 0.7161 0.8506 0.7500; neighbours 4 O at 2.55–2.78 Å
Cu ×6 at 0.5000 0.0000 0.0000; neighbours 6 O at 1.92–2.46 Å
H ×6 at 0.3985 0.5960 0.7500; neighbours 1 O at 0.96 Å
C ×6 at 0.7657 0.5691 0.7500; neighbours 3 O at 1.27–1.30 Å
O ×6 at 0.4914 0.6041 0.7500; neighbours 1 H at 0.96 Å, 2 Cu at 1.92 Å, 1 Tl at 2.55 Å
O ×12 at 0.6999 0.5538 0.9343; neighbours 1 C at 1.30 Å, 1 Cu at 1.97 Å, 1 Tl at 2.61 Å
O ×6 at 0.8967 0.6038 0.7500; neighbours 1 C at 1.27 Å, 2 Cu at 2.46 Å, 1 Tl at 2.78 Å
Volume 102.4 Å³ per formula unit, formation energy −1.159 eV/atom

Mg4Mo3O12
Space group Pnma (No. 62), 76 atoms in the conventional cell
Cell: a = 5.134 Å, b = 10.571 Å, c = 16.950 Å
Mg ×4 at 0.0807 0.7500 0.7495; neighbours 6 O at 2.00–2.07 Å
Mg ×8 at 0.2364 0.5708 0.0266; neighbours 6 O at 2.03–2.18 Å
Mg ×4 at 0.2777 0.7500 0.1969; neighbours 6 O at 2.08–2.15 Å
Mo ×8 at 0.2850 0.0347 0.8321; neighbours 5 O at 1.80–2.39 Å
Mo ×4 at 0.2740 0.7500 0.5544; neighbours 4 O at 1.75–1.79 Å
O ×4 at 0.0612 0.7500 0.0059; neighbours 1 Mo at 1.79 Å, 2 Mg at 2.13 Å
O ×8 at 0.0824 0.6155 0.5360; neighbours 1 Mo at 1.76 Å, 2 Mg at 2.12–2.18 Å
O ×8 at 0.0846 0.5042 0.9221; neighbours 1 Mo at 1.89 Å, 2 Mg at 2.03–2.06 Å
O ×8 at 0.3288 0.6214 0.7917; neighbours 1 Mo at 1.80 Å, 2 Mg at 2.00 Å
O ×4 at 0.3393 0.7500 0.6560; neighbours 1 Mo at 1.75 Å, 2 Mg at 2.02–2.07 Å
O ×8 at 0.0203 0.1243 0.7760; neighbours 2 Mo at 1.91–2.39 Å, 2 Mg at 2.08–2.15 Å
O ×8 at 0.0413 0.1237 0.6199; neighbours 1 Mo at 1.81 Å, 2 Mg at 2.03–2.09 Å
Volume 230.0 Å³ per formula unit, formation energy −2.420 eV/atom

LiNiCrO4
Space group Imma (No. 74), 28 atoms in the conventional cell
Cell: a = 5.671 Å, b = 5.785 Å, c = 8.058 Å
Li ×4 at 0.5000 0.7500 0.8841; neighbours 4 O at 1.87–1.99 Å
Cr ×4 at 0.0000 0.5000 0.0000; neighbours 6 O at 1.95 Å
Ni ×4 at 0.2500 0.2500 0.7500; neighbours 6 O at 1.88–1.90 Å
O ×8 at 0.7711 0.7500 0.0170; neighbours 1 Li at 1.87 Å, 1 Ni at 1.88 Å, 2 Cr at 1.95 Å
O ×8 at 0.0000 0.5319 0.2419; neighbours 2 Ni at 1.90 Å, 1 Cr at 1.96 Å, 1 Li at 1.99 Å
Volume 66.1 Å³ per formula unit, formation energy −1.786 eV/atom